Crystal structures (computed, ±5 kJ/mol per atom)

### Li2CuAuF6
Space group P1 (No. 1), 10 atoms in the conventional cell
Cell: a = 5.031 Å, b = 5.417 Å, c = 5.529 Å, α = 114.94 °, β = 96.61 °, γ = 112.77 °
Li ×1 at 0.7199 0.4801 0.1506
Li ×1 at 0.1861 0.4277 0.6320
Cu ×1 at 0.4955 0.9966 0.5225
Au ×1 at 0.0128 0.0093 0.0023
F ×1 at 0.5106 0.3779 0.7604
F ×1 at 0.0948 0.8374 0.2682
F ×1 at 0.4880 0.6142 0.3452
F ×1 at 0.2549 0.8262 0.7814
F ×1 at 0.8230 0.2315 0.2751
F ×1 at 0.9143 0.1992 0.7623
Volume 118.8 Å³ per formula unit, formation energy -1953 kJ/mol

### Rb2CuAuF6
Space group Fmmm (No. 69), 40 atoms in the conventional cell
Cell: a = 8.195 Å, b = 8.628 Å, c = 9.038 Å
Rb ×8 at 0.7500 0.2500 0.2500
Cu ×4 at 0.0000 0.5000 0.0000
Au ×4 at 0.5000 0.0000 0.5000
F ×8 at 0.0000 0.2365 0.0000
F ×8 at 0.7385 0.5000 0.5000
F ×8 at 0.0000 0.5000 0.2056
Volume 159.8 Å³ per formula unit, formation energy -1968 kJ/mol

### HfCuAu2
Space group I4/mmm (No. 139), 8 atoms in the conventional cell
Cell: a = 4.536 Å, c = 6.450 Å
Hf ×2 at 0.0000 0.0000 0.0000
Cu ×2 at 0.5000 0.5000 0.0000
Au ×4 at 0.0000 0.5000 0.2500
Volume 66.3 Å³ per formula unit, formation energy -142 kJ/mol
Same arrangement of atoms: LiScAg2, MgMnPd2, Nb2TcRh, PtAgCd2